Polymorphs of Nb3P (calculated, ±7 meV/atom)

1) I-4, 64.9 Å³ per formula unit, energy above the lowest 30 meV/atom
   Nb: 2 P at 2.54–2.65 Å, 12 Nb at 2.64–3.21 Å
   Nb: 4 P at 2.55–2.62 Å, 11 Nb at 2.86–3.61 Å
   Nb: 3 P at 2.53–2.87 Å, 11 Nb at 2.86–3.61 Å
   P: 9 Nb at 2.53–2.87 Å
2) P4_2/n, 64.8 Å³ per formula unit, energy above the lowest 0 meV/atom
   Nb: 2 P at 2.56–2.59 Å, 12 Nb at 2.63–3.18 Å
   Nb: 4 P at 2.54–2.64 Å, 11 Nb at 2.83–3.52 Å
   Nb: 3 P at 2.53–2.87 Å, 11 Nb at 2.81–3.52 Å
   P: 9 Nb at 2.53–2.87 Å

Polymorphs of Nb3S4

a) P-3m1, 117.5 Å³ per formula unit, energy above the lowest 50 meV/atom
   Nb: 6 S at 2.46–2.50 Å
   Nb: 6 S at 2.52 Å
   S: 6 Nb at 2.50–2.52 Å
   S: 3 Nb at 2.46 Å

b) P6_3/m, 133.1 Å³ per formula unit, energy above the lowest 0 meV/atom
   Nb: 6 S at 2.45–2.60 Å, 2 Nb at 2.87 Å
   S: 4 Nb at 2.45–2.60 Å
   S: 6 Nb at 2.57 Å

Polymorphs of Nb3S5

A) P1, 142.4 Å³ per formula unit, energy above the lowest 1 meV/atom; a = 5.779 Å, b = 7.059 Å, c = 7.818 Å, α = 107.7 °, β = 97.2 °, γ = 105.7 °
   Nb: 6 S at 2.35–2.54 Å
   S: 3 to 4 Nb at 2.35–2.54 Å

B) P1, 142.4 Å³ per formula unit, energy above the lowest 0 meV/atom; a = 7.803 Å, b = 8.807 Å, c = 9.129 Å, α = 94.0 °, β = 94.5 °, γ = 113.6 °
   Nb: 6 S at 2.35–2.55 Å
   S: 3 to 4 Nb at 2.35–2.55 Å

Polymorphs of Nb3Se12I (±10 kJ/mol)

A) P4/mnc, 425.2 Å³ per formula unit, energy above the lowest 0.1 kJ/mol
   Nb: 8 Se at 2.57–2.73 Å
   Se: 1 Se at 2.34–2.38 Å, 2 Nb at 2.57–2.73 Å

B) P-42_1c, 424.8 Å³ per formula unit, energy above the lowest 0.0 kJ/mol
   Nb: 8 Se at 2.56–2.75 Å
   Se: 1 Se at 2.34–2.38 Å, 2 Nb at 2.56–2.75 Å

Polymorphs of Nb3Si (±7 meV/atom)

1) Pm-3m, 66.1 Å³ per formula unit, relative energy 204 meV/atom; a = 4.044 Å
   Nb (0.000, 0.500, 0.500): 14 Nb at 2.86–4.04 Å, 4 Si at 2.86 Å
   Si (0.000, 0.000, 0.000): 12 Nb at 2.86 Å

2) Pm-3n, 65.4 Å³ per formula unit, relative energy 94 meV/atom; a = 5.077 Å
   Nb (0.500, 0.000, 0.250): 10 Nb at 2.54–3.11 Å, 4 Si at 2.84 Å
   Si (0.000, 0.000, 0.000): 12 Nb at 2.84 Å

3) I-4, 67.4 Å³ per formula unit, relative energy 30 meV/atom; a = 10.256 Å, c = 5.126 Å
   Nb (0.583, 0.902, 0.487): 2 Si at 2.59–2.70 Å, 12 Nb at 2.63–3.27 Å
   Nb (0.357, 0.484, 0.737): 4 Si at 2.59–2.67 Å, 11 Nb at 2.89–3.63 Å
   Nb (0.691, 0.784, 0.003): 3 Si at 2.59–2.89 Å, 11 Nb at 2.89–3.63 Å
   Si (0.291, 0.473, 0.233): 9 Nb at 2.59–2.89 Å

4) P4_2/n, 67.3 Å³ per formula unit, relative energy 0 meV/atom; a = 10.193 Å, c = 5.183 Å; origin choice 2
   Nb (0.104, 0.268, 0.523): 4 Si at 2.58–2.70 Å, 12 Nb at 2.88–4.09 Å
   Nb (0.061, 0.536, 0.236): 3 Si at 2.57–2.83 Å, 11 Nb at 2.84–3.60 Å
   Nb (0.665, 0.152, 0.283): 2 Si at 2.60–2.64 Å, 13 Nb at 2.64–4.09 Å
   Si (0.544, 0.779, 0.970): 9 Nb at 2.57–2.83 Å

5) Cmmm, 67.0 Å³ per formula unit, relative energy 258 meV/atom; a = 3.450 Å, b = 4.569 Å, c = 8.499 Å
   Nb (0.000, 0.000, 0.273): 4 Si at 2.59–2.99 Å, 11 Nb at 2.86–3.86 Å
   Nb (0.000, 0.500, 0.000): 14 Nb at 2.86–3.45 Å
   Si (0.500, 0.000, 0.500): 8 Nb at 2.59–2.99 Å

Polymorphs of Nb3TeI7 (±7 kJ/mol)

a) P3m1, 344.4 Å³ per formula unit, relative energy 0.0 kJ/mol; a = 7.608 Å, c = 6.871 Å
   Nb (0.266, 0.133, 0.500): 1 Te at 2.71 Å, 5 I at 2.74–3.01 Å
   Te (0.000, 0.000, 0.200): 3 Nb at 2.71 Å
   I (0.661, 0.830, 0.765): 2 Nb at 2.74 Å
   I (0.498, 0.997, 0.275): 2 Nb at 2.90 Å
   I (0.667, 0.333, 0.712): 3 Nb at 3.01 Å

b) P6_3mc, 345.5 Å³ per formula unit, relative energy 0.5 kJ/mol; a = 7.609 Å, c = 13.782 Å
   Nb (0.133, 0.266, 0.750): 1 Te at 2.71 Å, 5 I at 2.74–3.01 Å
   Te (0.000, 0.000, 0.600): 3 Nb at 2.71 Å
   I (0.333, 0.667, 0.856): 3 Nb at 3.01 Å
   I (0.830, 0.661, 0.882): 2 Nb at 2.74 Å
   I (0.502, 0.004, 0.638): 2 Nb at 2.90 Å